## Crystal structures of Li2FeHP2O8 (calculated, ±2 kcal/mol)

A) P2_1, 138.4 Å³ per formula unit, relative energy 0.0 kcal/mol; a = 4.807 Å, b = 7.956 Å, c = 7.459 Å, β = 104.1 °
   Li: 5 O at 1.91–2.38 Å
   Fe: 6 O at 1.94–2.07 Å
   P: 4 O at 1.52–1.57 Å
   H: 1 O at 1.02 Å
   O: 1 P at 1.52–1.57 Å, 1 to 2 Li at 1.91–2.38 Å, 0 to 1 Fe at 1.94–2.07 Å, 0 to 1 H at 1.02 Å

B) Pc, 160.2 Å³ per formula unit, relative energy 36.4 kcal/mol; a = 6.043 Å, b = 8.405 Å, c = 7.436 Å, β = 122.0 °
   Li: 4 to 5 O at 1.88–2.29 Å
   Fe: 5 O at 1.85–2.01 Å
   P: 4 O at 1.48–1.60 Å
   H: 1 O at 0.96 Å
   O: 0 to 2 P at 1.48–1.60 Å, 0 to 1 Fe at 1.85–2.01 Å, 0 to 3 Li at 1.88–2.29 Å, 0 to 1 H at 0.96 Å